Crystal structure (calculated, ±3 kJ/mol per atom)

Na14Al3Ta5Si12O48
Space group P1 (No. 1), 246 atoms in the conventional cell
Cell: a = 8.861 Å, b = 15.326 Å, c = 21.661 Å, α = 89.79 °, β = 89.95 °, γ = 89.94 °
Na: neighbours 6 to 8 O at 2.30–3.04 Å
Ta: neighbours 6 O at 1.89–2.05 Å
Al: neighbours 6 O at 1.85–2.00 Å
Si: neighbours 4 O at 1.58–1.66 Å
O: neighbours 1 Si at 1.58–1.66 Å, 0 to 1 Ta at 1.89–2.05 Å, 0 to 1 Al at 1.85–2.00 Å, 0 to 3 Na at 2.30–3.04 Å
Volume 980.5 Å³ per formula unit, formation energy -23308 kJ/mol